# Crystal structures (calculated, from a machine-learned potential, ±0.07 eV/atom)

Ti4Co5Ni
Space group P4/mmm (No. 123), 10 atoms in the conventional cell
Cell: a = 3.002 Å, c = 14.123 Å
Ti ×2 at 0.0000 0.0000 0.1839; neighbours 8 Co at 2.51–2.61 Å, 1 Ni at 2.60 Å, 5 Ti at 2.98–3.00 Å
Ti ×2 at 0.0000 0.0000 0.3948; neighbours 8 Co at 2.57–2.59 Å, 6 Ti at 2.97–3.00 Å
Co ×2 at 0.5000 0.5000 0.9106; neighbours 4 Ni at 2.47 Å, 4 Ti at 2.51 Å, 6 Co at 2.53–3.00 Å
Co ×2 at 0.5000 0.5000 0.2920; neighbours 8 Ti at 2.57–2.61 Å, 6 Co at 2.86–3.00 Å
Co ×1 at 0.5000 0.5000 0.5000; neighbours 8 Ti at 2.59 Å, 6 Co at 2.94–3.00 Å
Ni ×1 at 0.0000 0.0000 0.0000; neighbours 8 Co at 2.47 Å, 2 Ti at 2.60 Å, 4 Ni at 3.00 Å
Volume 127.2 Å³ per formula unit, formation energy -0.296 eV/atom

---

U3Co2Ni4
Space group P-1 (No. 2), 18 atoms in the conventional cell
Cell: a = 4.916 Å, b = 4.995 Å, c = 12.001 Å, α = 88.83 °, β = 89.58 °, γ = 61.05 °
U ×2 at 0.6722 0.6711 0.7073; neighbours 4 Co at 2.85–2.89 Å, 8 Ni at 2.90–2.94 Å, 6 U at 2.96–4.90 Å
U ×2 at 0.9958 0.0080 0.3785; neighbours 5 Co at 2.85–2.89 Å, 7 Ni at 2.90–2.94 Å, 7 U at 2.92–4.90 Å
U ×2 at 0.3280 0.3428 0.0436; neighbours 3 Co at 2.86 Å, 9 Ni at 2.90–2.94 Å, 5 U at 2.98–4.89 Å
Co ×1 at 0.5000 0.0000 0.5000; neighbours 4 Ni at 2.49 Å, 2 Co at 2.52 Å, 6 U at 2.85–2.87 Å
Co ×2 at 0.8280 0.3353 0.1670; neighbours 6 Ni at 2.49–2.52 Å, 6 U at 2.86–2.89 Å
Co ×1 at 0.0000 0.5000 0.5000; neighbours 4 Ni at 2.46 Å, 2 Co at 2.52 Å, 6 U at 2.87–2.89 Å
Ni ×2 at 0.3288 0.8356 0.1675; neighbours 4 Ni at 2.45 Å, 2 Co at 2.52 Å, 6 U at 2.90–2.94 Å
Ni ×2 at 0.6631 0.6684 0.3335; neighbours 3 Ni at 2.43–2.45 Å, 3 Co at 2.46–2.50 Å, 6 U at 2.90–2.93 Å
Ni ×1 at 0.0000 0.0000 0.0000; neighbours 4 Ni at 2.44 Å, 2 Co at 2.51 Å, 6 U at 2.91–2.94 Å
Ni ×1 at 0.5000 0.5000 0.5000; neighbours 2 Ni at 2.43 Å, 4 Co at 2.46–2.50 Å, 6 U at 2.90–2.92 Å
Ni ×2 at 0.8284 0.8364 0.1669; neighbours 4 Ni at 2.43–2.46 Å, 2 Co at 2.49 Å, 6 U at 2.92–2.94 Å
Volume 128.9 Å³ per formula unit, formation energy -0.289 eV/atom

---

UCoNi
Space group Imma (No. 74), 12 atoms in the conventional cell
Cell: a = 4.825 Å, b = 5.055 Å, c = 6.999 Å
U ×4 at 0.0000 0.7500 0.3688; neighbours 6 Co at 2.87 Å, 6 Ni at 2.92 Å, 6 U at 2.93–4.82 Å
Co ×4 at 0.5000 0.5000 0.5000; neighbours 4 Ni at 2.47 Å, 2 Co at 2.53 Å, 6 U at 2.87 Å
Ni ×4 at 0.2500 0.2500 0.2500; neighbours 2 Ni at 2.41 Å, 4 Co at 2.47 Å, 6 U at 2.92 Å
Volume 42.7 Å³ per formula unit, formation energy -0.281 eV/atom

---

Zr5Co4Ni
Space group P4/mmm (No. 123), 10 atoms in the conventional cell
Cell: a = 3.182 Å, c = 15.980 Å
Zr ×2 at 0.0000 0.0000 0.1009; neighbours 4 Co at 2.76 Å, 4 Ni at 2.77 Å, 6 Zr at 3.18–3.22 Å
Zr ×2 at 0.0000 0.0000 0.3003; neighbours 8 Co at 2.75 Å, 6 Zr at 3.18 Å
Zr ×1 at 0.0000 0.0000 0.5000; neighbours 8 Co at 2.76 Å, 6 Zr at 3.18 Å
Co ×2 at 0.5000 0.5000 0.2012; neighbours 8 Zr at 2.75 Å, 5 Co at 3.18 Å, 1 Ni at 3.22 Å
Co ×2 at 0.5000 0.5000 0.4003; neighbours 8 Zr at 2.76 Å, 6 Co at 3.18 Å
Ni ×1 at 0.5000 0.5000 0.0000; neighbours 8 Zr at 2.77 Å, 2 Co at 3.22 Å
Volume 161.8 Å³ per formula unit, formation energy -0.338 eV/atom

---

ZrCoNi
Space group Imma (No. 74), 12 atoms in the conventional cell
Cell: a = 4.846 Å, b = 4.923 Å, c = 6.943 Å
Zr ×4 at 0.0000 0.2500 0.3743; neighbours 6 Co at 2.85–2.88 Å, 6 Ni at 2.88 Å, 4 Zr at 2.97–3.02 Å
Co ×4 at 0.0000 0.5000 0.0000; neighbours 4 Ni at 2.45 Å, 2 Co at 2.46 Å, 6 Zr at 2.85–2.88 Å
Ni ×4 at 0.7500 0.2500 0.7500; neighbours 2 Ni at 2.42 Å, 4 Co at 2.45 Å, 6 Zr at 2.88 Å
Volume 41.4 Å³ per formula unit, formation energy -0.379 eV/atom

---

NpCo2
Space group Fd-3m (No. 227), 24 atoms in the conventional cell, origin choice 2
Cell: a = 6.996 Å
Np ×8 at 0.3750 0.3750 0.8750; neighbours 12 Co at 2.90 Å, 4 Np at 3.03 Å
Co ×16 at 0.5000 0.0000 0.0000; neighbours 6 Co at 2.47 Å, 6 Np at 2.90 Å
Volume 42.8 Å³ per formula unit, formation energy -0.161 eV/atom

---

# Crystal structure (±0.07 eV per atom)

NpCo3
Space group P6_3/mmc (No. 194), 8 atoms in the conventional cell
Cell: a = 5.337 Å, c = 4.365 Å
Np ×2; neighbours 12 Co at 2.67–2.72 Å, 8 Np at 3.78–4.36 Å
Co ×6; neighbours 8 Co at 2.52–2.82 Å, 4 Np at 2.67–2.72 Å
Volume 53.8 Å³ per formula unit, formation energy -0.16 eV per formula unit
Same arrangement of atoms: HfNi3